# Solid-state reactions, energies at 0 K (calculated)

CaS + CdI2 -> CaI2 + CdS
Formation energies (eV): CaS −4.93; CdI2 −2.13; CaI2 −5.57; CdS −1.60.
ΔE = 1×(−5.57) + 1×(−1.60) − 1×(−4.93) − 1×(−2.13) = −0.11 ± 0.11 eV

2 Sc2Te3 + 3 ZrCl4 -> 4 ScCl3 + 3 ZrTe2
Formation energies (eV): Sc2Te3 −7.156; ZrCl4 −10.244; ScCl3 −9.856; ZrTe2 −3.079.
ΔE = 4×(−9.856) + 3×(−3.079) − 2×(−7.156) − 3×(−10.244) ≈ −3.62 ± 0.8 eV

2 Na3N + 3 CaCl2 -> 6 NaCl + Ca3N2
Formation energies (eV): Na3N 0.818; CaCl2 −8.300; NaCl −4.278; Ca3N2 −4.216.
ΔE = 6×(−4.278) + 1×(−4.216) − 2×(0.818) − 3×(−8.300) ≈ −6.62 ± 0.6 eV

SrBr2 + BaF2 -> SrF2 + BaBr2
Formation energies (eV): SrBr2 −7.359; BaF2 −12.581; SrF2 −12.767; BaBr2 −7.747.
ΔE = 1×(−12.767) + 1×(−7.747) − 1×(−7.359) − 1×(−12.581) ≈ −0.57 ± 0.04 eV

KCl + CsBr -> KBr + CsCl
Formation energies (eV): KCl −4.528; CsBr −4.146; KBr −4.010; CsCl −4.601.
ΔE = 1×(−4.010) + 1×(−4.601) − 1×(−4.528) − 1×(−4.146) ≈ 0.06 ± 0.03 eV

2 NaI + Cs2O -> Na2O + 2 CsI
Formation energies (eV): NaI −3.005; Cs2O −3.516; Na2O −4.291; CsI −3.609.
ΔE = 1×(−4.291) + 2×(−3.609) − 2×(−3.005) − 1×(−3.516) ≈ −1.98 ± 0.12 eV